# Crystal structures of Mg6YVO8 (calculated, from a machine-learned potential, ±10 kJ/mol)

1) P4/mmm, 162.5 Å³ per formula unit, relative energy 0.0 kJ/mol; a = 4.336 Å, c = 8.641 Å
   Y: 6 O at 2.17–2.28 Å
   Mg: 6 O at 2.04–2.25 Å
   V: 6 O at 2.17–2.24 Å
   O: 2 to 6 Mg at 2.04–2.25 Å, 0 to 2 Y at 2.17–2.28 Å, 0 to 2 V at 2.17–2.24 Å
2) P4/mmm, 167.4 Å³ per formula unit, relative energy 80.8 kJ/mol; a = 4.380 Å, c = 8.723 Å
   Y: 6 O at 2.19–2.24 Å
   Mg: 6 O at 2.06–2.30 Å
   V: 6 O at 2.12–2.19 Å
   O: 0 to 2 V at 2.12–2.19 Å, 4 to 6 Mg at 2.06–2.30 Å, 0 to 2 Y at 2.19–2.24 Å